Crystal structures (calculated, ±1.2 kcal/mol per atom)

NdRhAl
Space group Pnma (No. 62), 12 atoms in the conventional cell
Cell: a = 6.985 Å, b = 4.237 Å, c = 8.003 Å
Nd ×4; neighbours 6 Rh at 2.87–3.95 Å, 6 Al at 3.12–3.42 Å, 6 Nd at 3.63–4.24 Å
Al ×4; neighbours 4 Rh at 2.59–2.75 Å, 2 Al at 3.00 Å, 6 Nd at 3.12–3.42 Å
Rh ×4; neighbours 4 Al at 2.59–2.75 Å, 6 Nd at 2.87–3.95 Å
Volume 59.2 Å³ per formula unit, formation energy -59 kcal/mol

---

NdRu2Al10
Space group Cmcm (No. 63), 52 atoms in the conventional cell
Cell: a = 9.052 Å, b = 10.234 Å, c = 9.129 Å
Nd ×4; neighbours 16 Al at 3.17–3.65 Å, 4 Ru at 3.46 Å
Al ×8; neighbours 6 Al at 2.61–2.82 Å, 2 Ru at 2.65 Å, 1 Nd at 3.17 Å
Al ×8; neighbours 2 Ru at 2.57 Å, 8 Al at 2.71–2.87 Å, 2 Nd at 3.32 Å
Al ×8; neighbours 8 Al at 2.61–2.88 Å, 2 Ru at 2.61 Å, 2 Nd at 3.21 Å
Al ×8; neighbours 2 Ru at 2.57 Å, 8 Al at 2.65–2.86 Å, 2 Nd at 3.18–3.65 Å
Al ×8; neighbours 7 Al at 2.65–2.88 Å, 2 Ru at 2.74 Å, 1 Nd at 3.17 Å
Ru ×8; neighbours 10 Al at 2.57–2.74 Å, 2 Nd at 3.46 Å
Volume 211.4 Å³ per formula unit, formation energy -161 kcal/mol

---

Nd9Al5S21
Space group R3 (No. 146), 210 atoms in the conventional cell
Cell: a = 17.080 Å, c = 18.006 Å
Nd ×9; neighbours 8 S at 2.81–3.65 Å
Nd ×9; neighbours 8 S at 2.78–3.25 Å
Nd ×9; neighbours 8 S at 2.82–3.74 Å
Nd ×9; neighbours 8 S at 2.77–3.80 Å
Nd ×9; neighbours 8 S at 2.79–3.25 Å
Nd ×9; neighbours 8 S at 2.81–3.64 Å
Al ×9; neighbours 4 S at 2.20–2.25 Å
Al ×9; neighbours 4 S at 2.20–2.25 Å
Al ×3; neighbours 6 S at 2.40–2.47 Å
Al ×3; neighbours 6 S at 2.32–2.59 Å
Al ×3; neighbours 6 S at 2.32–2.60 Å
Al ×3; neighbours 6 S at 2.39–2.48 Å
S ×9; neighbours 1 Al at 2.20 Å, 3 Nd at 2.82–2.84 Å
S ×9; neighbours 1 Al at 2.20 Å, 3 Nd at 2.80–2.85 Å
S ×9; neighbours 1 Al at 2.24 Å, 3 Nd at 2.83–3.01 Å
S ×9; neighbours 1 Al at 2.23 Å, 3 Nd at 2.81–2.97 Å
S ×9; neighbours 1 Al at 2.25 Å, 3 Nd at 2.78–2.93 Å
S ×9; neighbours 1 Al at 2.24 Å, 3 Nd at 2.79–2.99 Å
S ×9; neighbours 1 Al at 2.23 Å, 3 Nd at 2.86–2.98 Å
S ×9; neighbours 1 Al at 2.25 Å, 3 Nd at 2.77–2.96 Å
S ×9; neighbours 1 Al at 2.39 Å, 4 Nd at 2.84–3.25 Å
S ×9; neighbours 2 Al at 2.47–2.60 Å, 4 Nd at 2.84–3.74 Å
S ×9; neighbours 1 Al at 2.32 Å, 4 Nd at 2.81–3.65 Å
S ×9; neighbours 2 Al at 2.48–2.59 Å, 4 Nd at 2.86–3.64 Å
S ×9; neighbours 1 Al at 2.32 Å, 4 Nd at 2.82–3.80 Å
S ×9; neighbours 1 Al at 2.40 Å, 4 Nd at 2.82–3.25 Å
Volume 758.1 Å³ per formula unit, formation energy -1658 kcal/mol
Same arrangement of atoms: La9In5S21, La9Al5S21, Pr9Al5S21

---

Nd9Al5Se21
Space group R3 (No. 146), 210 atoms in the conventional cell
Cell: a = 17.719 Å, c = 18.989 Å
Nd ×9; neighbours 8 Se at 2.92–3.87 Å
Nd ×9; neighbours 8 Se at 2.90–3.43 Å
Nd ×9; neighbours 9 Se at 2.93–3.96 Å
Nd ×9; neighbours 8 Se at 2.90–4.00 Å
Nd ×9; neighbours 8 Se at 2.91–3.43 Å
Nd ×9; neighbours 8 Se at 2.93–3.87 Å
Al ×9; neighbours 4 Se at 2.34–2.38 Å
Al ×9; neighbours 4 Se at 2.34–2.39 Å
Al ×3; neighbours 6 Se at 2.55–2.61 Å
Al ×3; neighbours 6 Se at 2.45–2.76 Å
Al ×3; neighbours 6 Se at 2.45–2.77 Å
Al ×3; neighbours 6 Se at 2.54–2.61 Å
Se ×9; neighbours 1 Al at 2.34 Å, 3 Nd at 2.93–2.95 Å
Se ×9; neighbours 1 Al at 2.34 Å, 3 Nd at 2.91–2.96 Å
Se ×9; neighbours 1 Al at 2.37 Å, 3 Nd at 2.96–3.20 Å
Se ×9; neighbours 1 Al at 2.36 Å, 3 Nd at 2.93–3.14 Å
Se ×9; neighbours 1 Al at 2.38 Å, 3 Nd at 2.90–3.07 Å
Se ×9; neighbours 1 Al at 2.37 Å, 3 Nd at 2.91–3.16 Å
Se ×9; neighbours 1 Al at 2.36 Å, 3 Nd at 2.99–3.15 Å
Se ×9; neighbours 1 Al at 2.39 Å, 4 Nd at 2.90–3.88 Å
Se ×9; neighbours 1 Al at 2.54 Å, 4 Nd at 2.94–3.43 Å
Se ×9; neighbours 2 Al at 2.61–2.77 Å, 4 Nd at 2.95–3.96 Å
Se ×9; neighbours 1 Al at 2.45 Å, 4 Nd at 2.93–3.87 Å
Se ×9; neighbours 2 Al at 2.61–2.76 Å, 4 Nd at 2.96–3.87 Å
Se ×9; neighbours 1 Al at 2.45 Å, 4 Nd at 2.95–4.00 Å
Se ×9; neighbours 1 Al at 2.55 Å, 4 Nd at 2.92–3.43 Å
Volume 860.5 Å³ per formula unit, formation energy -1464 kcal/mol
Same arrangement of atoms: Pr9Al5Se21, La9In5Se21, La9Al5Se21

---

NdAlSi
Space group I4_1md (No. 109), 12 atoms in the conventional cell
Cell: a = 4.191 Å, c = 14.478 Å
Nd ×4; neighbours 6 Al at 3.19 Å, 6 Si at 3.20 Å, 8 Nd at 4.18 Å
Al ×4; neighbours 3 Si at 2.40–2.42 Å, 6 Nd at 3.19 Å
Si ×4; neighbours 3 Al at 2.40–2.42 Å, 6 Nd at 3.20 Å
Volume 63.6 Å³ per formula unit, formation energy -51 kcal/mol
Same arrangement of atoms: GdPtSi, ThCoSi, LaIrGe, CeGaGe

---

NdAlSi
Space group P-6m2 (No. 187), 3 atoms in the conventional cell
Cell: a = 4.191 Å, c = 4.165 Å
Nd ×1; neighbours 6 Al at 3.19 Å, 6 Si at 3.19 Å, 8 Nd at 4.16–4.19 Å
Al ×1; neighbours 3 Si at 2.42 Å, 6 Nd at 3.19 Å
Si ×1; neighbours 3 Al at 2.42 Å, 6 Nd at 3.19 Å
Volume 63.4 Å³ per formula unit, formation energy -50 kcal/mol
Same arrangement of atoms: BeTaB, SmCuGe, BaPtSb, PrNiSb